# Relaxed crystal structures (calculated, ±0.05 eV/atom)

### MgCo2Ge4O12
Space group C2 (No. 5), 38 atoms in the conventional cell
Cell: a = 10.411 Å, b = 8.490 Å, c = 5.276 Å, β = 113.01 °
Mg ×2 at 0.0000 0.2766 0.0000; neighbours 6 O at 2.06–2.13 Å
Co ×2 at 0.0000 0.9042 0.0000; neighbours 6 O at 1.94–2.12 Å
Co ×2 at 0.0000 0.0834 0.5000; neighbours 6 O at 1.87–1.92 Å
Ge ×4 at 0.7857 0.5922 0.9895; neighbours 4 O at 1.73–1.76 Å
Ge ×4 at 0.2211 0.3899 0.5393; neighbours 5 O at 1.74–2.08 Å
O ×4 at 0.8517 0.5435 0.3350; neighbours 2 Ge at 1.73–1.76 Å
O ×4 at 0.1507 0.4531 0.1728; neighbours 2 Ge at 1.73–1.86 Å, 1 Mg at 2.10 Å
O ×4 at 0.8901 0.2300 0.5883; neighbours 1 Ge at 1.74 Å, 1 Co at 1.87 Å, 1 Mg at 2.06 Å
O ×4 at 0.1757 0.7830 0.0809; neighbours 2 Ge at 1.74–2.08 Å, 1 Co at 1.99 Å
O ×4 at 0.6032 0.5891 0.8862; neighbours 1 Ge at 1.76 Å, 2 Co at 1.90–2.12 Å, 1 Mg at 2.13 Å
O ×4 at 0.4016 0.4220 0.6044; neighbours 1 Ge at 1.79 Å, 2 Co at 1.92–1.94 Å
Volume 214.6 Å³ per formula unit, formation energy -1.843 eV/atom

### Cu2SnSe4
Space group I-42m (No. 121), 14 atoms in the conventional cell
Cell: a = 5.429 Å, c = 10.795 Å
Cu ×4 at 0.5000 0.0000 0.2500; neighbours 4 Se at 2.37 Å
Sn ×2 at 0.5000 0.5000 0.5000; neighbours 4 Se at 2.55 Å
Se ×8 at 0.2171 0.2171 0.3769; neighbours 2 Cu at 2.37 Å, 1 Sn at 2.55 Å
Volume 159.1 Å³ per formula unit, formation energy -0.223 eV/atom

### Mo3WTe4S4
Space group P3m1 (No. 156), 12 atoms in the conventional cell
Cell: a = 3.322 Å, c = 35.479 Å
Te ×1 at 0.3333 0.6667 0.7149; neighbours 3 Mo at 2.68 Å
Te ×1 at 0.6667 0.3333 0.4063; neighbours 3 W at 2.69 Å
Te ×1 at 0.6667 0.3333 0.5126; neighbours 3 W at 2.69 Å
Te ×1 at 0.3333 0.6667 0.6091; neighbours 3 Mo at 2.69 Å
Mo ×1 at 0.3333 0.6667 0.1065; neighbours 6 S at 2.44 Å
Mo ×1 at 0.6667 0.3333 0.2749; neighbours 6 S at 2.44 Å
Mo ×1 at 0.6667 0.3333 0.6621; neighbours 6 Te at 2.68 Å, 6 Mo at 3.32 Å
W ×1 at 0.3333 0.6667 0.4595; neighbours 6 Te at 2.69 Å, 6 W at 3.32 Å
S ×1 at 0.3333 0.6667 0.3175; neighbours 3 Mo at 2.44 Å
S ×1 at 0.6667 0.3333 0.0639; neighbours 3 Mo at 2.44 Å
S ×1 at 0.6667 0.3333 0.1491; neighbours 3 Mo at 2.44 Å
S ×1 at 0.3333 0.6667 0.2324; neighbours 3 Mo at 2.44 Å
Volume 339.0 Å³ per formula unit, formation energy -0.494 eV/atom

### Lu2OsCo
Space group Fm-3m (No. 225), 16 atoms in the conventional cell
Cell: a = 6.588 Å
Lu ×8 at 0.7500 0.7500 0.7500; neighbours 4 Os at 2.85 Å, 4 Co at 2.85 Å, 18 Lu at 3.29–4.66 Å
Co ×4 at 0.0000 0.0000 0.0000; neighbours 8 Lu at 2.85 Å, 6 Os at 3.29 Å
Os ×4 at 0.5000 0.5000 0.5000; neighbours 8 Lu at 2.85 Å, 6 Co at 3.29 Å
Volume 71.5 Å³ per formula unit, formation energy -0.230 eV/atom

### Na10CaSn12
Space group I-43m (No. 217), 46 atoms in the conventional cell
Cell: a = 11.119 Å
Na ×12 at 0.5000 0.2500 0.0000; neighbours 4 Sn at 3.19 Å, 8 Na at 3.93–4.08 Å
Na ×8 at 0.1935 0.1935 0.1935; neighbours 9 Sn at 3.40–3.50 Å, 1 Ca at 3.73 Å, 6 Na at 4.08 Å
Ca ×2 at 0.5000 0.5000 0.5000; neighbours 12 Sn at 3.42 Å, 4 Na at 3.73 Å
Sn ×24 at 0.9088 0.9088 0.7207; neighbours 3 Sn at 2.87–2.96 Å, 5 Na at 3.19–3.50 Å, 1 Ca at 3.42 Å
Volume 687.4 Å³ per formula unit, formation energy -0.291 eV/atom

### Nb3Cl6O8
Space group P1 (No. 1), 34 atoms in the conventional cell
Cell: a = 9.189 Å, b = 10.147 Å, c = 10.219 Å, α = 76.04 °, β = 64.65 °, γ = 64.99 °
Nb ×1 at 0.1336 0.8547 0.7990; neighbours 5 O at 1.70–2.10 Å
Nb ×1 at 0.7801 0.1704 0.8800; neighbours 5 O at 1.69–2.47 Å, 2 Cl at 2.38–2.76 Å
Nb ×1 at 0.1729 0.1251 0.8390; neighbours 5 O at 1.70–2.13 Å
Nb ×1 at 0.2419 0.8365 0.0921; neighbours 5 O at 1.69–2.65 Å, 2 Cl at 2.30–2.82 Å
Nb ×1 at 0.8504 0.8690 0.1072; neighbours 5 O at 1.70–2.08 Å
Nb ×1 at 0.8920 0.1351 0.1588; neighbours 5 O at 1.71–2.08 Å
Cl ×1 at 0.7612 0.1094 0.6403; neighbours 1 Cl at 1.99 Å, 1 Nb at 2.76 Å
Cl ×1 at 0.9199 0.4776 0.5882; neighbours 1 Cl at 2.00 Å
Cl ×1 at 0.4520 0.0136 0.4400; neighbours 1 Cl at 1.99 Å
Cl ×1 at 0.3620 0.5307 0.0919; neighbours 1 Cl at 1.99 Å, 1 Nb at 2.82 Å
Cl ×1 at 0.0729 0.5864 0.4554; neighbours 1 Cl at 2.00 Å
Cl ×1 at 0.0647 0.4170 0.0636; neighbours 1 Cl at 1.99 Å
Cl ×1 at 0.9909 0.9932 0.5025; neighbours 1 Cl at 1.99 Å
Cl ×1 at 0.5333 0.7911 0.9806; neighbours 1 Nb at 2.30 Å
Cl ×1 at 0.9771 0.5480 0.9123; neighbours 1 Cl at 1.99 Å
Cl ×1 at 0.5248 0.4491 0.1966; neighbours 1 Cl at 1.99 Å
Cl ×1 at 0.5070 0.1517 0.9463; neighbours 1 Nb at 2.38 Å
Cl ×1 at 0.6265 0.8914 0.5297; neighbours 1 Cl at 1.99 Å
O ×1 at 0.2292 0.7385 0.6662; neighbours 1 Nb at 1.70 Å
O ×1 at 0.7092 0.3473 0.8176; neighbours 1 Nb at 1.69 Å
O ×1 at 0.2876 0.2304 0.7287; neighbours 1 Nb at 1.70 Å
O ×1 at 0.2333 0.7932 0.2653; neighbours 1 Nb at 1.69 Å
O ×1 at 0.7357 0.7608 0.2069; neighbours 1 Nb at 1.70 Å
O ×1 at 0.7917 0.2442 0.2999; neighbours 1 Nb at 1.71 Å
O ×1 at 0.2231 0.2079 0.2697
O ×1 at 0.8355 0.7472 0.7123
O ×1 at 0.0360 0.0811 0.7508; neighbours 3 Nb at 2.05–2.10 Å
O ×1 at 0.1167 0.7662 0.0085; neighbours 3 Nb at 2.08–2.10 Å
O ×1 at 0.1594 0.0561 0.0561; neighbours 3 Nb at 2.02–2.13 Å
O ×1 at 0.7320 0.0938 0.1008; neighbours 3 Nb at 2.02–2.12 Å
O ×1 at 0.9436 0.9281 0.2198; neighbours 3 Nb at 1.95–2.33 Å
O ×1 at 0.9247 0.2349 0.9588; neighbours 3 Nb at 2.01–2.18 Å
O ×1 at 0.8801 0.9020 0.9013; neighbours 3 Nb at 1.96–2.47 Å
O ×1 at 0.2989 0.9184 0.8136; neighbours 3 Nb at 1.94–2.65 Å
Volume 389.1 Å³ per formula unit, formation energy -1.383 eV/atom

### LiMnH2PO5
Space group Pna2_1 (No. 33), 40 atoms in the conventional cell
Cell: a = 11.106 Å, b = 8.008 Å, c = 5.010 Å
Li ×4 at 0.8075 0.3155 0.6945; neighbours 4 O at 1.91–2.00 Å
Mn ×4 at 0.8824 0.1268 0.1910; neighbours 4 O at 2.01–2.06 Å
P ×4 at 0.8318 0.9095 0.6904; neighbours 4 O at 1.53 Å
H ×4 at 0.0188 0.5006 0.3003; neighbours 1 O at 0.97 Å
H ×4 at 0.9750 0.6777 0.2577; neighbours 1 O at 0.97 Å
O ×4 at 0.9749 0.4071 0.6753; neighbours 2 H at 0.97 Å, 1 Li at 2.00 Å
O ×4 at 0.9458 0.8153 0.6067; neighbours 1 P at 1.53 Å, 1 Mn at 2.01 Å
O ×4 at 0.8394 0.0900 0.5831; neighbours 1 P at 1.54 Å, 1 Li at 1.92 Å, 1 Mn at 2.04 Å
O ×4 at 0.8197 0.9181 0.9961; neighbours 1 P at 1.54 Å, 1 Li at 1.91 Å, 1 Mn at 2.06 Å
O ×4 at 0.7782 0.3217 0.0711; neighbours 1 P at 1.53 Å, 1 Li at 1.92 Å, 1 Mn at 2.03 Å
Volume 111.4 Å³ per formula unit, formation energy -2.113 eV/atom

### LaO2
Space group P-1 (No. 2), 6 atoms in the conventional cell
Cell: a = 3.935 Å, b = 4.364 Å, c = 6.613 Å, α = 107.08 °, β = 97.28 °, γ = 90.13 °
La ×2 at 0.7132 0.6642 0.8094; neighbours 7 O at 2.36–2.51 Å
O ×2 at 0.1624 0.5797 0.5625; neighbours 1 O at 1.48 Å, 3 La at 2.49–2.51 Å
O ×2 at 0.2577 0.7684 0.0443; neighbours 4 La at 2.36–2.48 Å
Volume 53.8 Å³ per formula unit, formation energy -3.086 eV/atom

---

# Relaxed crystal structure (±0.03 eV/atom)

Li2CoW2O8
Space group P-1 (No. 2), 13 atoms in the conventional cell
Cell: a = 4.894 Å, b = 5.600 Å, c = 5.848 Å, α = 109.33 °, β = 91.31 °, γ = 115.39 °
Li ×2 at 0.0272 0.0690 0.7414; neighbours 6 O at 1.96–2.33 Å
Co ×1 at 0.5000 0.0000 0.0000; neighbours 6 O at 2.05–2.14 Å
W ×2 at 0.7370 0.4662 0.6663; neighbours 6 O at 1.76–2.28 Å
O ×2 at 0.0306 0.7575 0.9241; neighbours 1 W at 1.81 Å, 2 Li at 1.96–2.33 Å, 1 Co at 2.05 Å
O ×2 at 0.4504 0.2774 0.3311; neighbours 2 W at 2.00–2.04 Å, 1 Co at 2.14 Å, 1 Li at 2.22 Å
O ×2 at 0.9567 0.2744 0.5401; neighbours 2 W at 1.83–2.28 Å, 2 Li at 2.01–2.11 Å
O ×2 at 0.5140 0.7511 0.1927; neighbours 1 W at 1.76 Å, 1 Li at 1.99 Å, 1 Co at 2.08 Å
Volume 134.0 Å³ per formula unit, formation energy -2.210 eV/atom